# Crystal structures (computed, machine-learned potential, ±0.7 kcal/mol per atom)

InSb3P6O24
Space group Pc (No. 7), 68 atoms in the conventional cell
Cell: a = 8.331 Å, b = 8.616 Å, c = 14.267 Å, β = 124.63 °
In ×2 at 0.8727 0.2210 0.6218; neighbours 6 O at 2.07–2.17 Å
Sb ×2 at 0.6347 0.2185 0.8840; neighbours 6 O at 1.92–1.95 Å
Sb ×2 at 0.3654 0.2819 0.1154; neighbours 6 O at 1.92–1.95 Å
Sb ×2 at 0.1336 0.2824 0.3852; neighbours 6 O at 1.92–1.98 Å
P ×2 at 0.5256 0.6301 0.1446; neighbours 4 O at 1.49–1.55 Å
P ×2 at 0.4605 0.8687 0.8538; neighbours 4 O at 1.48–1.55 Å
P ×2 at 0.7614 0.8626 0.6544; neighbours 4 O at 1.48–1.55 Å
P ×2 at 0.2562 0.6244 0.3581; neighbours 4 O at 1.49–1.55 Å
P ×2 at 0.9604 0.4975 0.9913; neighbours 4 O at 1.48–1.55 Å
P ×2 at 0.0438 0.0051 0.0030; neighbours 4 O at 1.49–1.55 Å
O ×2 at 0.5004 0.4753 0.1900; neighbours 1 P at 1.55 Å, 1 Sb at 1.95 Å
O ×2 at 0.4685 0.0360 0.8181; neighbours 1 P at 1.54 Å, 1 Sb at 1.95 Å
O ×2 at 0.3182 0.6829 0.0475; neighbours 1 P at 1.55 Å, 1 Sb at 1.94 Å
O ×2 at 0.6585 0.8132 0.9452; neighbours 1 P at 1.48 Å, 1 In at 2.12 Å
O ×2 at 0.7598 0.4202 0.9385; neighbours 1 P at 1.54 Å, 1 Sb at 1.95 Å
O ×2 at 0.2374 0.0868 0.0399; neighbours 1 P at 1.55 Å, 1 Sb at 1.95 Å
O ×2 at 0.5992 0.7510 0.2397; neighbours 1 P at 1.53 Å, 1 Sb at 1.92 Å
O ×2 at 0.3631 0.7680 0.7458; neighbours 1 P at 1.54 Å, 1 Sb at 1.92 Å
O ×2 at 0.9399 0.7533 0.7232; neighbours 1 P at 1.55 Å, 1 Sb at 1.95 Å
O ×2 at 0.0706 0.7135 0.2940; neighbours 1 P at 1.49 Å, 1 In at 2.11 Å
O ×2 at 0.0003 0.6151 0.0779; neighbours 1 P at 1.48 Å, 1 In at 2.07 Å
O ×2 at 0.0118 0.8791 0.9171; neighbours 1 P at 1.54 Å, 1 Sb at 1.92 Å
O ×2 at 0.6149 0.8166 0.6832; neighbours 1 P at 1.54 Å, 1 Sb at 1.92 Å
O ×2 at 0.3947 0.6684 0.3240; neighbours 1 P at 1.53 Å, 1 Sb at 1.93 Å
O ×2 at 0.6625 0.6210 0.1091; neighbours 1 P at 1.49 Å, 1 In at 2.14 Å
O ×2 at 0.3144 0.8673 0.8886; neighbours 1 P at 1.55 Å, 1 Sb at 1.96 Å
O ×2 at 0.6705 0.8278 0.5283; neighbours 1 P at 1.53 Å, 1 Sb at 1.95 Å
O ×2 at 0.3678 0.6482 0.4874; neighbours 1 P at 1.54 Å, 1 Sb at 1.93 Å
O ×2 at 0.1094 0.3656 0.0488; neighbours 1 P at 1.53 Å, 1 Sb at 1.92 Å
O ×2 at 0.8746 0.1189 0.9284; neighbours 1 P at 1.54 Å, 1 Sb at 1.92 Å
O ×2 at 0.8069 0.0297 0.6825; neighbours 1 P at 1.48 Å, 1 In at 2.08 Å
O ×2 at 0.2316 0.4466 0.3379; neighbours 1 P at 1.55 Å, 1 Sb at 1.94 Å
O ×2 at 0.9628 0.5645 0.8911; neighbours 1 P at 1.55 Å, 1 Sb at 1.98 Å
O ×2 at 0.0479 0.9454 0.1021; neighbours 1 P at 1.49 Å, 1 In at 2.17 Å
Volume 421.3 Å³ per formula unit, formation energy −1718 kcal/mol

---

InSbP4O14
Space group Pna2_1 (No. 33), 80 atoms in the conventional cell
Cell: a = 7.886 Å, b = 16.027 Å, c = 7.936 Å
In ×4 at 0.9829 0.1262 0.2447; neighbours 6 O at 2.08–2.18 Å
Sb ×4 at 0.9803 0.3774 0.7466; neighbours 6 O at 1.93–1.95 Å
P ×4 at 0.0882 0.4329 0.3708; neighbours 4 O at 1.48–1.56 Å
P ×4 at 0.8937 0.3296 0.1310; neighbours 4 O at 1.49–1.60 Å
P ×4 at 0.0960 0.1868 0.6423; neighbours 4 O at 1.48–1.57 Å
P ×4 at 0.8742 0.0753 0.8417; neighbours 4 O at 1.48–1.60 Å
O ×4 at 0.1444 0.9060 0.5248; neighbours 1 P at 1.49 Å, 1 In at 2.08 Å
O ×4 at 0.0183 0.9957 0.2873; neighbours 1 P at 1.48 Å, 1 In at 2.14 Å
O ×4 at 0.9260 0.7187 0.1303; neighbours 1 P at 1.53 Å, 1 Sb at 1.94 Å
O ×4 at 0.0562 0.8409 0.2560; neighbours 2 P at 1.57–1.60 Å
O ×4 at 0.2434 0.6708 0.2429; neighbours 1 P at 1.52 Å, 1 Sb at 1.93 Å
O ×4 at 0.4633 0.0752 0.5203; neighbours 1 P at 1.55 Å, 1 Sb at 1.95 Å
O ×4 at 0.1960 0.4335 0.7619; neighbours 1 P at 1.55 Å, 1 Sb at 1.93 Å
O ×4 at 0.0210 0.5893 0.7126; neighbours 2 P at 1.56–1.60 Å
O ×4 at 0.1016 0.1448 0.4769; neighbours 1 P at 1.48 Å, 1 In at 2.09 Å
O ×4 at 0.5038 0.8217 0.4633; neighbours 1 P at 1.56 Å, 1 Sb at 1.94 Å
O ×4 at 0.0679 0.7439 0.7390; neighbours 1 P at 1.49 Å, 1 In at 2.12 Å
O ×4 at 0.3710 0.0259 0.8458; neighbours 1 P at 1.54 Å, 1 Sb at 1.94 Å
O ×4 at 0.2458 0.3832 0.3840; neighbours 1 P at 1.48 Å, 1 In at 2.18 Å
O ×4 at 0.2883 0.6481 0.6054; neighbours 1 P at 1.49 Å, 1 In at 2.14 Å
Volume 250.8 Å³ per formula unit, formation energy −1052 kcal/mol

---

In2Ti6Si2P12O49
Space group R-3 (No. 148), 213 atoms in the conventional cell
Cell: a = 8.441 Å, c = 44.451 Å
Ti ×6 at 0.0000 0.0000 0.6564; neighbours 6 O at 1.91–1.95 Å
Ti ×6 at 0.6667 0.3333 0.4025; neighbours 6 O at 1.87–1.97 Å
Ti ×6 at 0.6667 0.3333 0.5769; neighbours 6 O at 1.82–2.11 Å
In ×6 at 0.3333 0.6667 0.4939; neighbours 6 O at 2.07–2.20 Å
Si ×6 at 0.0000 0.0000 0.5358; neighbours 4 O at 1.59–1.61 Å
P ×18 at 0.3717 0.3329 0.4558; neighbours 4 O at 1.49–1.56 Å
P ×18 at 0.6195 0.6684 0.3738; neighbours 4 O at 1.51–1.56 Å
O ×18 at 0.1664 0.1856 0.4507; neighbours 1 P at 1.56 Å, 1 Si at 1.61 Å
O ×18 at 0.1372 0.4291 0.5144; neighbours 1 P at 1.51 Å, 1 In at 2.07 Å
O ×18 at 0.1484 0.6707 0.6201; neighbours 1 P at 1.52 Å, 1 Ti at 1.87 Å
O ×18 at 0.4839 0.8574 0.4571; neighbours 1 P at 1.54 Å, 1 Ti at 2.11 Å, 1 In at 2.20 Å
O ×18 at 0.6694 0.1484 0.4293; neighbours 1 P at 1.49 Å, 1 Ti at 1.97 Å
O ×18 at 0.8755 0.4779 0.6509; neighbours 1 P at 1.51 Å, 1 Ti at 1.95 Å
O ×18 at 0.1494 0.9381 0.3673; neighbours 1 P at 1.51 Å, 1 Ti at 1.91 Å
O ×18 at 0.4644 0.3025 0.5968; neighbours 1 P at 1.56 Å, 1 Ti at 1.82 Å
O ×3 at 0.0000 0.0000 0.5000; neighbours 2 Si at 1.59 Å
Volume 914.2 Å³ per formula unit, formation energy −4506 kcal/mol

---

SrIn2P4O16
Space group C222_1 (No. 20), 92 atoms in the conventional cell
Cell: a = 9.343 Å, b = 9.645 Å, c = 13.734 Å
Sr ×4 at 0.5000 0.2332 0.7500; neighbours 10 O at 2.53–3.11 Å
In ×4 at 0.8596 0.5000 0.5000; neighbours 6 O at 2.09–2.18 Å
In ×4 at 0.5000 0.6433 0.7500; neighbours 6 O at 2.08–2.16 Å
P ×8 at 0.8015 0.4407 0.7397; neighbours 4 O at 1.51–1.59 Å
P ×8 at 0.5537 0.3054 0.4918; neighbours 4 O at 1.50–1.57 Å
O ×8 at 0.1579 0.5235 0.6637; neighbours 1 P at 1.59 Å, 1 Sr at 2.77 Å
O ×8 at 0.8827 0.4869 0.3421; neighbours 1 P at 1.52 Å, 1 In at 2.18 Å, 1 Sr at 2.70 Å
O ×8 at 0.3284 0.7871 0.7485; neighbours 1 P at 1.51 Å, 1 In at 2.12 Å, 1 Sr at 3.11 Å
O ×8 at 0.6418 0.4669 0.7416; neighbours 1 P at 1.51 Å, 1 In at 2.16 Å, 1 Sr at 2.62 Å
O ×8 at 0.7053 0.3450 0.5175; neighbours 1 P at 1.51 Å, 1 In at 2.09 Å
O ×8 at 0.4506 0.6738 0.4191; neighbours 1 P at 1.57 Å, 1 Sr at 2.53 Å
O ×8 at 0.4984 0.6260 0.5988; neighbours 1 P at 1.50 Å, 1 In at 2.08 Å
O ×8 at 0.5308 0.1475 0.4965; neighbours 1 P at 1.54 Å, 1 In at 2.14 Å
Volume 309.4 Å³ per formula unit, formation energy −1104 kcal/mol

---

InTa3P6O24
Space group P3 (No. 143), 102 atoms in the conventional cell
Cell: a = 8.613 Å, c = 22.507 Å
Ta ×1 at 0.3333 0.6667 0.8576; neighbours 6 O at 1.93–1.97 Å
Ta ×1 at 0.3333 0.6667 0.6420; neighbours 6 O at 1.92–2.00 Å
Ta ×1 at 0.3333 0.6667 0.1495; neighbours 6 O at 1.91–2.03 Å
Ta ×1 at 0.0000 0.0000 0.9768; neighbours 6 O at 1.94–1.99 Å
Ta ×1 at 0.0000 0.0000 0.4760; neighbours 6 O at 1.91–2.01 Å
Ta ×1 at 0.6667 0.3333 0.0209; neighbours 6 O at 1.90–2.00 Å
Ta ×1 at 0.6667 0.3333 0.5246; neighbours 6 O at 1.93–1.96 Å
Ta ×1 at 0.6667 0.3333 0.3117; neighbours 6 O at 1.92–2.01 Å
Ta ×1 at 0.6667 0.3333 0.8039; neighbours 6 O at 1.91–2.00 Å
In ×1 at 0.3333 0.6667 0.3576; neighbours 6 O at 2.10 Å
In ×1 at 0.0000 0.0000 0.6912; neighbours 6 O at 2.10 Å
In ×1 at 0.0000 0.0000 0.1909; neighbours 6 O at 2.05–2.13 Å
P ×3 at 0.6205 0.6660 0.2534; neighbours 4 O at 1.48–1.59 Å
P ×3 at 0.6119 0.9463 0.7498; neighbours 4 O at 1.48–1.55 Å
P ×3 at 0.2859 0.0057 0.5857; neighbours 4 O at 1.49–1.56 Å
P ×3 at 0.2804 0.2878 0.0813; neighbours 4 O at 1.47–1.57 Å
P ×3 at 0.9472 0.3278 0.9133; neighbours 4 O at 1.51–1.53 Å
P ×3 at 0.9438 0.6157 0.4176; neighbours 4 O at 1.48–1.55 Å
O ×3 at 0.5551 0.7326 0.3030; neighbours 1 P at 1.49 Å, 1 In at 2.10 Å
O ×3 at 0.5112 0.8514 0.8072; neighbours 1 P at 1.54 Å, 1 Ta at 1.93 Å
O ×3 at 0.1308 0.6146 0.6973; neighbours 1 P at 1.52 Å, 1 Ta at 2.00 Å
O ×3 at 0.1342 0.4987 0.1962; neighbours 1 P at 1.59 Å, 1 Ta at 1.91 Å
O ×3 at 0.2258 0.0658 0.6385; neighbours 1 P at 1.49 Å, 1 In at 2.10 Å
O ×3 at 0.2136 0.1634 0.1320; neighbours 1 P at 1.47 Å, 1 In at 2.13 Å
O ×3 at 0.7943 0.9543 0.0249; neighbours 1 P at 1.57 Å, 1 Ta at 1.94 Å
O ×3 at 0.8055 0.8255 0.5300; neighbours 1 P at 1.53 Å, 1 Ta at 2.01 Å
O ×3 at 0.8651 0.3687 0.9661; neighbours 1 P at 1.51 Å, 1 Ta at 2.00 Å
O ×3 at 0.8462 0.5186 0.4752; neighbours 1 P at 1.54 Å, 1 Ta at 1.93 Å
O ×3 at 0.4593 0.2688 0.3666; neighbours 1 P at 1.53 Å, 1 Ta at 2.01 Å
O ×3 at 0.4700 0.1594 0.8572; neighbours 1 P at 1.52 Å, 1 Ta at 2.00 Å
O ×3 at 0.3986 0.5058 0.4105; neighbours 1 P at 1.48 Å, 1 In at 2.11 Å
O ×3 at 0.3401 0.8592 0.9064; neighbours 1 P at 1.53 Å, 1 Ta at 1.97 Å
O ×3 at 0.2790 0.8236 0.5975; neighbours 1 P at 1.56 Å, 1 Ta at 1.92 Å
O ×3 at 0.3016 0.4709 0.0923; neighbours 1 P at 1.51 Å, 1 Ta at 2.03 Å
O ×3 at 0.0662 0.8430 0.7456; neighbours 1 P at 1.48 Å, 1 In at 2.10 Å
O ×3 at 0.9731 0.1869 0.2394; neighbours 1 P at 1.48 Å, 1 In at 2.05 Å
O ×3 at 0.9500 0.1543 0.9239; neighbours 1 P at 1.52 Å, 1 Ta at 1.99 Å
O ×3 at 0.9878 0.8114 0.4278; neighbours 1 P at 1.55 Å, 1 Ta at 1.91 Å
O ×3 at 0.6850 0.1526 0.0633; neighbours 1 P at 1.56 Å, 1 Ta at 1.90 Å
O ×3 at 0.6581 0.5169 0.5735; neighbours 1 P at 1.53 Å, 1 Ta at 1.96 Å
O ×3 at 0.5938 0.4759 0.2668; neighbours 1 P at 1.56 Å, 1 Ta at 1.92 Å
O ×3 at 0.6523 0.1420 0.7569; neighbours 1 P at 1.55 Å, 1 Ta at 1.91 Å
Volume 482.0 Å³ per formula unit, formation energy −2103 kcal/mol

---

Pb4InSb3O13
Space group R3m (No. 160), 63 atoms in the conventional cell
Cell: a = 7.461 Å, c = 18.207 Å
In ×3 at 0.0000 0.0000 0.4998; neighbours 6 O at 2.14–2.16 Å
Sb ×9 at 0.8339 0.1661 0.6662; neighbours 6 O at 1.93–2.00 Å
Pb ×3 at 0.0000 0.0000 0.0030; neighbours 7 O at 2.26–2.64 Å
Pb ×9 at 0.8341 0.1659 0.1661; neighbours 7 O at 2.32–2.74 Å
O ×9 at 0.1431 0.8569 0.4386; neighbours 1 Sb at 1.95 Å, 1 In at 2.16 Å, 2 Pb at 2.57 Å
O ×9 at 0.8682 0.1318 0.3142; neighbours 2 Sb at 2.00 Å, 2 Pb at 2.64–2.73 Å
O ×9 at 0.8594 0.1406 0.5616; neighbours 1 Sb at 1.93 Å, 1 In at 2.14 Å, 2 Pb at 2.60 Å
O ×9 at 0.1308 0.8692 0.6843; neighbours 2 Sb at 1.99 Å, 2 Pb at 2.63–2.74 Å
O ×3 at 0.0000 0.0000 0.8791; neighbours 4 Pb at 2.26–2.32 Å
Volume 292.6 Å³ per formula unit, formation energy −762 kcal/mol

---

# Crystal structures (±0.03 eV per atom)

Pb2In2Si2O9
Space group Pna2_1 (No. 33), 60 atoms in the conventional cell
Cell: a = 10.473 Å, b = 11.351 Å, c = 7.073 Å
In ×4 at 0.4998 0.7506 0.2109
In ×4 at 0.2496 0.5882 0.2292
Si ×4 at 0.2490 0.8393 0.4915
Si ×4 at 0.2450 0.8288 0.9184
Pb ×4 at 0.4538 0.0639 0.2733
Pb ×4 at 0.0496 0.0497 0.2779
O ×4 at 0.0664 0.5955 0.3381
O ×4 at 0.3277 0.7427 0.3712
O ×4 at 0.4326 0.5874 0.1117
O ×4 at 0.3247 0.9640 0.5169
O ×4 at 0.1698 0.7286 0.0386
O ×4 at 0.2344 0.7799 0.7007
O ×4 at 0.1098 0.8655 0.3976
O ×4 at 0.3946 0.8430 0.9801
O ×4 at 0.1723 0.9559 0.9195
Volume 210.2 Å³ per formula unit, formation energy -33.78 eV per formula unit

SrPrInO4
Space group P2_12_12_1 (No. 19), 28 atoms in the conventional cell
Cell: a = 5.789 Å, b = 5.926 Å, c = 12.323 Å
Sr ×4 at 0.4948 0.0436 0.1479
Pr ×4 at 0.5124 0.9378 0.8533
In ×4 at 0.4977 0.9927 0.4997
O ×4 at 0.7143 0.7863 0.0276
O ×4 at 0.3085 0.1962 0.9620
O ×4 at 0.6085 0.9634 0.3322
O ×4 at 0.4252 0.0436 0.6776
Volume 105.7 Å³ per formula unit, formation energy -20.25 eV per formula unit

InPtO3
Space group Cm (No. 8), 10 atoms in the conventional cell
Cell: a = 10.291 Å, b = 4.030 Å, c = 3.250 Å, β = 102.41 °
In ×2 at 0.1566 0.0000 0.0322
Pt ×2 at 0.9567 0.5000 0.3797
O ×2 at 0.0964 0.5000 0.0332
O ×2 at 0.7912 0.5000 0.6308
O ×2 at 0.9995 0.0000 0.4241
Volume 65.8 Å³ per formula unit, formation energy -4.35 eV per formula unit